Crystal structures of Sb6O13 (computed, machine-learned potential, ±12 kJ/mol)

a) P2_1, 270.9 Å³ per formula unit, relative energy 0.0 kJ/mol
   Sb: 4 to 6 O at 1.89–2.36 Å
   O: 2 to 3 Sb at 1.89–2.36 Å

b) Imm2, 267.5 Å³ per formula unit, relative energy 43.0 kJ/mol
   Sb: 4 to 6 O at 1.91–2.44 Å
   O: 2 to 4 Sb at 1.91–2.44 Å

* * *

Crystal structures of Sb6O5F8 (±3 kcal/mol)

1) P2_1/c, 312.3 Å³ per formula unit, relative energy 0.0 kcal/mol
   Sb: 0 to 3 F at 1.93–2.33 Å, 1 to 3 O at 1.96–2.39 Å
   O: 2 to 3 Sb at 1.96–2.39 Å
   F: 1 to 2 Sb at 1.93–2.33 Å
2) P1, 333.6 Å³ per formula unit, relative energy 5.7 kcal/mol
   Sb: 0 to 3 O at 1.93–2.07 Å, 0 to 3 F at 1.92–2.02 Å
   O: 2 Sb at 1.93–2.07 Å
   F: 1 Sb at 1.92–2.02 Å

* * *

Crystal structures of SbAsO5 (±7 meV/atom)

1) P2_12_12_1, 97.0 Å³ per formula unit, energy above the lowest 0 meV/atom; a = 4.886 Å, b = 8.683 Å, c = 9.148 Å
   Sb (0.884, 0.153, 0.603): 6 O at 1.91–1.99 Å
   As (0.895, 0.527, 0.211): 4 O at 1.67–1.69 Å
   O (0.051, 0.000, 0.469): 1 As at 1.69 Å, 1 Sb at 1.98 Å
   O (0.225, 0.204, 0.249): 1 As at 1.68 Å, 1 Sb at 1.99 Å
   O (0.923, 0.826, 0.974): 2 Sb at 1.91 Å
   O (0.182, 0.116, 0.745): 1 As at 1.67 Å, 1 Sb at 1.97 Å
   O (0.692, 0.980, 0.697): 1 As at 1.68 Å, 1 Sb at 1.97 Å

2) Pnma, 93.7 Å³ per formula unit, energy above the lowest 215 meV/atom; a = 7.684 Å, b = 6.145 Å, c = 7.936 Å
   Sb (0.500, 0.000, 0.000): 6 O at 1.92–2.10 Å
   As (0.888, 0.250, 0.159): 4 O at 1.60–1.81 Å
   O (0.617, 0.750, 0.091): 2 Sb at 1.92 Å
   O (0.668, 0.250, 0.078): 1 As at 1.81 Å, 2 Sb at 2.10 Å
   O (0.034, 0.250, 0.015): 1 As at 1.60 Å
   O (0.872, 0.472, 0.288): 1 As at 1.71 Å, 1 Sb at 1.96 Å

* * *

Crystal structures of SbBr5F6

1) C2/c, 302.0 Å³ per formula unit, relative energy 0 meV/atom; a = 12.343 Å, b = 9.028 Å, c = 11.174 Å, β = 104.1 °
   Sb (0.500, 0.861, 0.250): 6 F at 1.87–1.89 Å
   Br (0.500, 0.500, 0.500): 2 Br at 2.52 Å
   Br (0.422, 0.729, 0.577): 2 Br at 2.28–2.52 Å
   Br (0.806, 0.119, 0.680): 1 Br at 2.28 Å
   F (0.610, 0.009, 0.255): 1 Sb at 1.89 Å
   F (0.608, 0.716, 0.254): 1 Sb at 1.87 Å
   F (0.532, 0.864, 0.424): 1 Sb at 1.89 Å
2) C2/c, 303.0 Å³ per formula unit, relative energy 0 meV/atom; a = 12.372 Å, b = 9.009 Å, c = 11.201 Å, β = 103.9 °
   Sb (0.000, 0.361, 0.750): 6 F at 1.87–1.89 Å
   Br (0.500, 0.500, 0.000): 2 Br at 2.52 Å
   Br (0.922, 0.230, 0.077): 2 Br at 2.28–2.52 Å
   Br (0.306, 0.619, 0.180): 1 Br at 2.28 Å
   F (0.109, 0.508, 0.755): 1 Sb at 1.89 Å
   F (0.108, 0.215, 0.754): 1 Sb at 1.87 Å
   F (0.032, 0.364, 0.923): 1 Sb at 1.89 Å

* * *

Crystal structures of SbCl3F2 (±0.9 kcal/mol)

1) I-4, 142.1 Å³ per formula unit, energy above the lowest 0.0 kcal/mol; a = 12.763 Å, c = 6.980 Å
   Sb (0.454, 0.778, 0.732): 3 F at 1.87–2.07 Å, 3 Cl at 2.27 Å
   Cl (0.295, 0.696, 0.741): 1 Sb at 2.27 Å
   Cl (0.437, 0.363, 0.739): 1 Sb at 2.28 Å
   Cl (0.539, 0.185, 0.412): 1 Sb at 2.28 Å
   F (0.459, 0.797, 0.996): 1 Sb at 1.87 Å
   F (0.122, 0.579, 0.251): 2 Sb at 2.06 Å
2) I4, 143.2 Å³ per formula unit, energy above the lowest 0.6 kcal/mol; a = 12.807 Å, c = 6.986 Å
   Sb (0.047, 0.222, 0.987): 3 F at 1.86–2.07 Å, 3 Cl at 2.27 Å
   Cl (0.863, 0.562, 0.472): 1 Sb at 2.28 Å
   Cl (0.306, 0.539, 0.808): 1 Sb at 2.28 Å
   Cl (0.205, 0.303, 0.978): 1 Sb at 2.27 Å
   F (0.379, 0.421, 0.474): 2 Sb at 2.07 Å
   F (0.301, 0.543, 0.223): 1 Sb at 1.86 Å

* * *

Crystal structures of SbCl6O2 (±7 meV/atom)

1) Imm2, 257.1 Å³ per formula unit, relative energy 27 meV/atom; a = 6.963 Å, b = 7.776 Å, c = 9.496 Å
   Sb: 6 Cl at 2.30–2.50 Å
   Cl: 1 Sb at 2.30–2.50 Å
   O: 1 O at 1.21 Å

2) Cc, 227.9 Å³ per formula unit, relative energy 0 meV/atom; a = 12.056 Å, b = 6.352 Å, c = 13.208 Å, β = 115.7 °
   Sb: 6 Cl at 2.30–2.71 Å
   Cl: 1 Sb at 2.30–2.71 Å
   O: 1 O at 1.19 Å